## Relaxed crystal structures (calculated, ±1.2 kcal/mol per atom)

### MgMn4FeO8
Space group Cm (No. 8), 28 atoms in the conventional cell
Cell: a = 10.703 Å, b = 5.783 Å, c = 5.822 Å, β = 122.41 °
Mg ×2 at 0.8623 0.0000 0.5874; neighbours 4 O at 1.97–2.02 Å
Mn ×2 at 0.9881 0.5000 0.4704; neighbours 6 O at 1.92–2.27 Å
Mn ×2 at 0.6155 0.5000 0.3526; neighbours 4 O at 2.00–2.05 Å
Mn ×4 at 0.7391 0.2491 0.9690; neighbours 6 O at 1.92–2.23 Å
Fe ×2 at 0.9896 0.5000 0.9691; neighbours 6 O at 1.99–2.10 Å
O ×2 at 0.7590 0.5000 0.7658; neighbours 3 Mn at 1.95–2.05 Å, 1 Fe at 2.09 Å
O ×4 at 0.9929 0.2719 0.7159; neighbours 2 Mn at 1.93–2.23 Å, 1 Mg at 1.97 Å, 1 Fe at 1.99 Å
O ×2 at 0.7384 0.0000 0.7480; neighbours 3 Mn at 1.93–2.27 Å, 1 Mg at 1.99 Å
O ×2 at 0.7415 0.5000 0.1884; neighbours 4 Mn at 1.92–2.24 Å
O ×4 at 0.9816 0.2758 0.2206; neighbours 3 Mn at 1.92–2.20 Å, 1 Fe at 1.99 Å
O ×2 at 0.7219 0.0000 0.1798; neighbours 2 Mn at 1.96 Å, 1 Mg at 2.02 Å, 1 Fe at 2.10 Å
Volume 152.1 Å³ per formula unit, formation energy -698 kcal/mol

### MgMn3FeO8
Space group R-3m (No. 166), 39 atoms in the conventional cell
Cell: a = 5.785 Å, c = 14.347 Å
Mg ×3 at 0.3333 0.6667 0.6667; neighbours 6 O at 2.07 Å
Mn ×9 at 0.0000 0.5000 0.0000; neighbours 6 O at 1.91–1.93 Å
Fe ×3 at 0.6667 0.3333 0.8333; neighbours 6 O at 2.06 Å
O ×6 at 0.3333 0.6667 0.9326; neighbours 3 Mn at 1.93 Å
O ×18 at 0.5122 0.4878 0.7384; neighbours 2 Mn at 1.91 Å, 1 Fe at 2.06 Å, 1 Mg at 2.07 Å
Volume 138.6 Å³ per formula unit, formation energy -597 kcal/mol

### Mg6MnFeO8
Space group P4/mmm (No. 123), 16 atoms in the conventional cell
Cell: a = 4.248 Å, c = 8.451 Å
Mg ×1 at 0.0000 0.0000 0.0000; neighbours 6 O at 2.11 Å
Mg ×1 at 0.0000 0.0000 0.5000; neighbours 6 O at 2.11 Å
Mg ×4 at 0.0000 0.5000 0.7477; neighbours 6 O at 2.09–2.13 Å
Mn ×1 at 0.5000 0.5000 0.0000; neighbours 6 O at 2.12–2.15 Å
Fe ×1 at 0.5000 0.5000 0.5000; neighbours 6 O at 2.08–2.12 Å
O ×2 at 0.5000 0.5000 0.7456; neighbours 1 Fe at 2.08 Å, 4 Mg at 2.12 Å, 1 Mn at 2.15 Å
O ×2 at 0.0000 0.0000 0.7502; neighbours 6 Mg at 2.11 Å
O ×2 at 0.0000 0.5000 0.0000; neighbours 2 Mn at 2.12 Å, 4 Mg at 2.12 Å
O ×2 at 0.0000 0.5000 0.5000; neighbours 4 Mg at 2.09–2.12 Å, 2 Fe at 2.12 Å
Volume 152.5 Å³ per formula unit, formation energy -1016 kcal/mol

### MgMn3FeO8
Space group C2/m (No. 12), 26 atoms in the conventional cell
Cell: a = 10.274 Å, b = 5.732 Å, c = 5.702 Å, β = 123.70 °
Mg ×2 at 0.5000 0.5000 0.5000; neighbours 6 O at 2.05–2.12 Å
Mn ×4 at 0.7500 0.2500 0.0000; neighbours 6 O at 1.90–1.92 Å
Mn ×2 at 0.0000 0.5000 0.0000; neighbours 6 O at 1.95–2.24 Å
Fe ×2 at 0.0000 0.5000 0.5000; neighbours 6 O at 1.99–2.03 Å
O ×4 at 0.7392 0.5000 0.7709; neighbours 3 Mn at 1.90–2.24 Å, 1 Mg at 2.05 Å
O ×4 at 0.7636 0.5000 0.2330; neighbours 2 Mn at 1.91 Å, 1 Fe at 2.03 Å
O ×8 at 0.9739 0.2659 0.2189; neighbours 2 Mn at 1.92–1.95 Å, 1 Fe at 1.99 Å, 1 Mg at 2.12 Å
Volume 139.7 Å³ per formula unit, formation energy -590 kcal/mol

### MgMn2FeWO6
Space group P1 (No. 1), 11 atoms in the conventional cell
Cell: a = 5.297 Å, b = 5.299 Å, c = 5.913 Å, α = 65.36 °, β = 63.64 °, γ = 60.07 °
Mg ×1 at 0.1470 0.1520 0.5543; neighbours 6 O at 2.05–2.16 Å
Mn ×1 at 0.7819 0.7691 0.6729; neighbours 6 O at 2.05–2.49 Å
Mn ×1 at 0.3316 0.3485 0.9840; neighbours 6 O at 2.03–2.59 Å
Fe ×1 at 0.5615 0.5538 0.3287; neighbours 3 O at 1.93 Å
W ×1 at 0.9699 0.9688 0.0940; neighbours 6 O at 1.99–2.11 Å
O ×1 at 0.5600 0.1883 0.3300; neighbours 1 Fe at 1.94 Å, 1 W at 2.04 Å, 1 Mg at 2.05 Å, 2 Mn at 2.47–2.49 Å
O ×1 at 0.1859 0.9076 0.3375; neighbours 1 Fe at 1.93 Å, 1 W at 2.05 Å, 1 Mg at 2.06 Å, 2 Mn at 2.37–2.59 Å
O ×1 at 0.9205 0.5585 0.3334; neighbours 1 Fe at 1.93 Å, 1 Mg at 2.06 Å, 1 W at 2.11 Å, 2 Mn at 2.36–2.40 Å
O ×1 at 0.7635 0.0509 0.8420; neighbours 1 W at 2.01 Å, 2 Mn at 2.06 Å, 1 Mg at 2.14 Å
O ×1 at 0.0461 0.3481 0.8420; neighbours 2 Mn at 2.03–2.05 Å, 1 W at 2.05 Å, 1 Mg at 2.09 Å
O ×1 at 0.3483 0.7683 0.8373; neighbours 1 W at 1.99 Å, 2 Mn at 2.06 Å, 1 Mg at 2.16 Å
Volume 124.7 Å³ per formula unit, formation energy -501 kcal/mol

### Mg2Mn3FeS8
Space group C2/m (No. 12), 28 atoms in the conventional cell
Cell: a = 13.055 Å, b = 6.977 Å, c = 6.968 Å, β = 121.51 °
Mg ×4 at 0.6259 0.5000 0.8841; neighbours 4 S at 2.41–2.44 Å
Mn ×4 at 0.7500 0.7500 0.5000; neighbours 6 S at 2.37–2.66 Å
Mn ×2 at 0.0000 0.5000 0.0000; neighbours 6 S at 2.36–2.69 Å
Fe ×2 at 0.0000 0.5000 0.5000; neighbours 6 S at 2.42–2.55 Å
S ×4 at 0.7593 0.5000 0.7383; neighbours 3 Mn at 2.37–2.69 Å, 1 Mg at 2.43 Å
S ×8 at 0.5116 0.2334 0.2556; neighbours 2 Mn at 2.36–2.66 Å, 1 Mg at 2.41 Å, 1 Fe at 2.42 Å
S ×4 at 0.7290 0.0000 0.7106; neighbours 2 Mn at 2.39 Å, 1 Mg at 2.44 Å, 1 Fe at 2.55 Å
Volume 270.5 Å³ per formula unit, formation energy -309 kcal/mol

### MgMnFeS4
Space group Imma (No. 74), 28 atoms in the conventional cell
Cell: a = 7.006 Å, b = 7.043 Å, c = 10.293 Å
Mg ×4 at 0.0000 0.2500 0.3697; neighbours 4 S at 2.41 Å
Mn ×4 at 0.7500 0.7500 0.2500; neighbours 6 S at 2.40–2.54 Å
Fe ×4 at 0.0000 0.0000 0.0000; neighbours 6 S at 2.33 Å
S ×8 at 0.0000 0.5200 0.2258; neighbours 1 Fe at 2.33 Å, 2 Mn at 2.40 Å, 1 Mg at 2.41 Å
S ×8 at 0.2818 0.7500 0.4960; neighbours 2 Fe at 2.33 Å, 1 Mg at 2.41 Å, 1 Mn at 2.54 Å
Volume 127.0 Å³ per formula unit, formation energy -137 kcal/mol

### Mg6MoFe
Space group Amm2 (No. 38), 16 atoms in the conventional cell
Cell: a = 4.812 Å, b = 5.873 Å, c = 10.660 Å
Mg ×4 at 0.0000 0.7495 0.4230; neighbours 8 Mg at 2.93–3.04 Å, 2 Fe at 3.00–3.08 Å, 2 Mo at 3.03–3.05 Å
Mg ×4 at 0.5000 0.2556 0.0870; neighbours 8 Mg at 2.87–3.21 Å, 2 Mo at 2.95 Å, 2 Fe at 2.97 Å
Mg ×2 at 0.5000 0.0000 0.3172; neighbours 10 Mg at 2.88–3.21 Å, 2 Fe at 2.88 Å
Mg ×2 at 0.5000 0.5000 0.3215; neighbours 2 Mo at 2.87 Å, 10 Mg at 2.88–3.20 Å
Fe ×2 at 0.0000 0.0000 0.1690; neighbours 10 Mg at 2.88–3.08 Å, 2 Mo at 2.94 Å
Mo ×2 at 0.0000 0.5000 0.1741; neighbours 10 Mg at 2.87–3.05 Å, 2 Fe at 2.94 Å
Volume 150.6 Å³ per formula unit, formation energy 60 kcal/mol